Relaxed crystal structures (computed, machine-learned potential, ±1.2 kcal/mol per atom)

### MnH12C2NCl3O2
Space group C2/c (No. 15), 168 atoms in the conventional cell
Cell: a = 16.680 Å, b = 11.890 Å, c = 9.256 Å, β = 90.02 °
Mn ×8 at 0.2503 0.0130 0.7143; neighbours 2 O at 2.19 Å, 4 Cl at 2.51–2.61 Å
H ×8 at 0.6241 0.2217 0.9179; neighbours 1 N at 1.03 Å
H ×8 at 0.6248 0.2795 0.0804; neighbours 1 N at 1.03 Å
H ×8 at 0.1553 0.8939 0.5280; neighbours 1 O at 0.97 Å
H ×8 at 0.6624 0.3168 0.6611; neighbours 1 O at 0.97 Å
H ×8 at 0.3452 0.8939 0.5283; neighbours 1 O at 0.97 Å
H ×8 at 0.3380 0.8168 0.6615; neighbours 1 O at 0.97 Å
H ×8 at 0.4952 0.3138 0.8703; neighbours 1 C at 1.09 Å
H ×8 at 0.5081 0.3828 0.0388; neighbours 1 C at 1.09 Å
H ×8 at 0.5779 0.4076 0.8955; neighbours 1 C at 1.09 Å
H ×8 at 0.4954 0.1898 0.1303; neighbours 1 C at 1.09 Å
H ×8 at 0.5068 0.1202 0.9619; neighbours 1 C at 1.09 Å
H ×8 at 0.5772 0.0946 0.1041; neighbours 1 C at 1.09 Å
C ×8 at 0.5389 0.3462 0.9467; neighbours 3 H at 1.09 Å, 1 N at 1.48 Å
C ×8 at 0.5384 0.1565 0.0534; neighbours 3 H at 1.09 Å, 1 N at 1.48 Å
N ×8 at 0.5880 0.2509 0.9995; neighbours 2 H at 1.03 Å, 2 C at 1.48 Å
Cl ×8 at 0.2503 0.9049 0.9530; neighbours 2 Mn at 2.56–2.61 Å
Cl ×8 at 0.6389 0.6395 0.7964; neighbours 1 Mn at 2.51 Å
Cl ×8 at 0.3614 0.1398 0.7966; neighbours 1 Mn at 2.51 Å
O ×8 at 0.1600 0.8956 0.6328; neighbours 2 H at 0.97 Å, 1 Mn at 2.19 Å
O ×8 at 0.3405 0.8956 0.6331; neighbours 2 H at 0.97 Å, 1 Mn at 2.19 Å
Volume 229.5 Å³ per formula unit, formation energy −378 kcal/mol

### Cs2AgGaCl6
Space group Fm-3m (No. 225), 40 atoms in the conventional cell
Cell: a = 10.165 Å
Cs ×8 at 0.7500 0.2500 0.7500; neighbours 12 Cl at 3.60 Å
Ga ×4 at 0.5000 0.5000 0.5000; neighbours 6 Cl at 2.37 Å
Ag ×4 at 0.0000 0.0000 0.0000; neighbours 6 Cl at 2.72 Å
Cl ×24 at 0.7328 0.5000 0.5000; neighbours 1 Ga at 2.37 Å, 1 Ag at 2.72 Å, 4 Cs at 3.60 Å
Volume 262.6 Å³ per formula unit, formation energy −384 kcal/mol

### Na6Mg4Ti4Si3S9O48
Space group P1 (No. 1), 222 atoms in the conventional cell
Cell: a = 8.592 Å, b = 14.949 Å, c = 21.850 Å, α = 89.70 °, β = 89.99 °, γ = 89.89 °
Na: neighbours 5 to 9 O at 2.19–3.04 Å
Mg: neighbours 6 O at 1.86–2.26 Å
Ti: neighbours 6 O at 1.72–2.18 Å
Si: neighbours 4 O at 1.55–1.72 Å
S: neighbours 4 O at 1.44–1.51 Å
O: neighbours 0 to 1 S at 1.44–1.51 Å, 0 to 1 Mg at 1.86–2.26 Å, 0 to 2 Na at 2.19–3.04 Å, 0 to 1 Ti at 1.72–2.18 Å, 0 to 1 Si at 1.55–1.72 Å
Volume 935.5 Å³ per formula unit, formation energy −3994 kcal/mol